# Ternary oxides from Ag2O and oxides of group 6 (calculated, from a machine-learned potential, ±4 kcal/mol)

element,reaction,energy per formula unit of product (kcal/mol),change in volume (%)
Cr,2 CrO3 + Ag2O -> Ag2Cr2O7,-31,-12.4
Mo,2 MoO3 + Ag2O -> Ag2Mo2O7,-19,-3.7
W,2 WO3 + Ag2O -> Ag2W2O7,-11,-4.5

* * *

# Ternary oxides from Ag2O and oxides of group 6 (±11 kJ/mol)

| element | reaction | energy per formula unit of product (kJ/mol) | change in volume (%) |
| --- | --- | --- | --- |
| Cr | CrO3 + Ag2O = Ag2CrO4 | -101 | -12.6 |
| Mo | MoO3 + Ag2O = Ag2MoO4 | -55 | -3.1 |
| W | WO3 + Ag2O = Ag2WO4 | -40 | -8.9 |